## Crystal structures (calculated, ±3 kJ/mol per atom)

### Pd5Te3
Space group Fd-3m (No. 227), 64 atoms in the conventional cell, origin choice 2
Cell: a = 11.703 Å
Te ×16 at 0.5000 0.5000 0.0000; neighbours 8 Pd at 2.53–2.93 Å
Te ×8 at 0.8750 0.8750 0.3750; neighbours 4 Pd at 2.53 Å
Pd ×32 at 0.7502 0.9998 0.4998; neighbours 4 Te at 2.53–2.93 Å, 1 Pd at 2.54 Å
Pd ×8 at 0.8750 0.8750 0.8750; neighbours 4 Te at 2.53 Å, 4 Pd at 2.54 Å
Volume 200.3 Å³ per formula unit, formation energy 174 kJ/mol

### Pd3Te2
Space group Cmcm (No. 63), 20 atoms in the conventional cell
Cell: a = 3.872 Å, b = 12.553 Å, c = 7.857 Å
Te ×4 at 0.5000 0.5000 0.5000; neighbours 8 Pd at 2.79–2.86 Å
Te ×4 at 0.0000 0.2574 0.2500; neighbours 7 Pd at 2.63–2.69 Å
Pd ×4 at 0.0000 0.4669 0.2500; neighbours 5 Te at 2.63–2.79 Å, 4 Pd at 2.85–2.98 Å
Pd ×8 at 0.0000 0.3373 0.5673; neighbours 5 Te at 2.69–2.86 Å, 5 Pd at 2.85–3.11 Å
Volume 95.5 Å³ per formula unit, formation energy −182 kJ/mol